Relaxed crystal structures (computed, machine-learned potential, ±0.7 kcal/mol per atom)

MgMn6O11F
Space group P1 (No. 1), 19 atoms in the conventional cell
Cell: a = 2.858 Å, b = 7.624 Å, c = 10.013 Å, α = 69.35 °, β = 89.32 °, γ = 88.47 °
Mg ×1 at 0.4714 0.6664 0.1592; neighbours 4 O at 1.99–2.07 Å, 2 F at 2.01–2.03 Å
Mn ×1 at 0.9950 0.0512 0.9972; neighbours 5 O at 1.85–2.03 Å
Mn ×1 at 0.5044 0.1894 0.6684; neighbours 6 O at 1.82–1.98 Å
Mn ×1 at 0.4943 0.4688 0.0005; neighbours 6 O at 1.84–1.98 Å
Mn ×1 at 0.0083 0.2862 0.3461; neighbours 5 O at 1.87–2.02 Å
Mn ×1 at 0.9925 0.6017 0.6700; neighbours 5 O at 1.79–1.89 Å
Mn ×1 at 0.5368 0.8685 0.3463; neighbours 4 O at 1.77–2.02 Å, 2 F at 2.12–2.46 Å
O ×1 at 0.4993 0.0957 0.8710; neighbours 3 Mn at 1.85–1.90 Å
O ×1 at 0.9833 0.6364 0.0204; neighbours 2 Mn at 1.97 Å, 2 Mg at 2.05–2.07 Å
O ×1 at 0.0148 0.0405 0.6684; neighbours 2 Mn at 1.82 Å
O ×1 at 0.0033 0.3151 0.0024; neighbours 3 Mn at 1.84–2.03 Å
O ×1 at 0.5045 0.2848 0.4672; neighbours 3 Mn at 1.87–1.88 Å
O ×1 at 0.4894 0.5780 0.7983; neighbours 3 Mn at 1.89 Å
O ×1 at 0.4912 0.6989 0.5415; neighbours 3 Mn at 1.89–1.93 Å
O ×1 at 0.5025 0.3846 0.2095; neighbours 3 Mn at 1.93–1.96 Å, 1 Mg at 2.03 Å
O ×1 at 0.0599 0.0177 0.3539; neighbours 3 Mn at 1.77–2.02 Å
O ×1 at 0.9956 0.3673 0.6689; neighbours 3 Mn at 1.79–1.98 Å
O ×1 at 0.4943 0.9375 0.1328; neighbours 3 Mn at 1.94–2.02 Å, 1 Mg at 1.99 Å
F ×1 at 0.9592 0.6614 0.3030; neighbours 2 Mg at 2.01–2.03 Å, 2 Mn at 2.12–2.46 Å
Volume 204.1 Å³ per formula unit, formation energy -872 kcal/mol

---

MgMn6O7F5
Space group P1 (No. 1), 19 atoms in the conventional cell
Cell: a = 4.972 Å, b = 5.570 Å, c = 7.742 Å, α = 84.94 °, β = 85.20 °, γ = 84.98 °
Mg ×1 at 0.0168 0.6424 0.8364; neighbours 3 O at 1.95–2.04 Å, 3 F at 1.96–2.00 Å
Mn ×1 at 0.5260 0.5041 0.0254; neighbours 4 O at 1.79–2.22 Å, 2 F at 1.96–2.39 Å
Mn ×1 at 0.5372 0.8078 0.6406; neighbours 4 O at 2.00–2.37 Å, 2 F at 2.19–2.35 Å
Mn ×1 at 0.4797 0.1790 0.3356; neighbours 4 O at 1.87–1.96 Å, 2 F at 2.21–2.32 Å
Mn ×1 at 0.9637 0.2610 0.6457; neighbours 3 O at 1.85–2.02 Å, 3 F at 1.99–2.45 Å
Mn ×1 at 0.9903 0.6868 0.3122; neighbours 3 O at 1.86–1.99 Å, 3 F at 2.02–2.42 Å
Mn ×1 at 0.9711 0.0330 0.0078; neighbours 3 O at 1.86–1.93 Å, 3 F at 1.97–2.31 Å
O ×1 at 0.8641 0.9869 0.7830; neighbours 3 Mn at 1.86–2.37 Å, 1 Mg at 2.02 Å
O ×1 at 0.8543 0.7288 0.0758; neighbours 3 Mn at 1.86–2.22 Å, 1 Mg at 2.04 Å
O ×1 at 0.6831 0.2289 0.1225; neighbours 3 Mn at 1.79–1.93 Å
O ×1 at 0.7038 0.4825 0.7845; neighbours 1 Mg at 1.95 Å, 3 Mn at 2.00–2.18 Å
O ×1 at 0.7187 0.8989 0.4061; neighbours 3 Mn at 1.86–2.00 Å
O ×1 at 0.2819 0.1112 0.5518; neighbours 3 Mn at 1.85–2.12 Å
O ×1 at 0.3041 0.4875 0.2423; neighbours 3 Mn at 1.90–1.96 Å
F ×1 at 0.7987 0.4057 0.4317; neighbours 3 Mn at 1.99–2.32 Å
F ×1 at 0.3353 0.7845 0.9036; neighbours 1 Mg at 1.96 Å, 3 Mn at 1.96–2.31 Å
F ×1 at 0.1620 0.5985 0.5969; neighbours 1 Mg at 1.96 Å, 3 Mn at 2.19–2.42 Å
F ×1 at 0.1908 0.9855 0.2098; neighbours 3 Mn at 1.97–2.21 Å
F ×1 at 0.1739 0.3119 0.9132; neighbours 3 Mn at 1.98–2.45 Å, 1 Mg at 2.00 Å
Volume 212.1 Å³ per formula unit, formation energy -1029 kcal/mol

* * *

### MgMn6O7F5
Space group P1 (No. 1), 19 atoms in the conventional cell
Cell: a = 5.083 Å, b = 5.969 Å, c = 7.673 Å, α = 79.08 °, β = 81.14 °, γ = 74.88 °
Mg ×1 at 0.9724 0.3486 0.1720; neighbours 2 F at 1.99 Å, 4 O at 2.01–2.17 Å
Mn ×1 at 0.4861 0.4971 0.9968; neighbours 4 O at 1.85–1.95 Å, 2 F at 2.27–2.34 Å
Mn ×1 at 0.5219 0.1422 0.3449; neighbours 4 O at 1.79–1.91 Å, 2 F at 2.00–2.06 Å, 1 Mn at 2.75 Å
Mn ×1 at 0.5289 0.8458 0.6664; neighbours 3 O at 1.86–1.91 Å, 3 F at 1.97–2.16 Å, 1 Mn at 2.75 Å
Mn ×1 at 0.1926 0.6964 0.3520; neighbours 4 O at 2.01–2.24 Å, 2 F at 2.06–2.35 Å
Mn ×1 at 0.8364 0.3250 0.6610; neighbours 3 O at 2.08–2.17 Å, 3 F at 2.09–2.25 Å
Mn ×1 at 0.9299 0.9612 0.0067; neighbours 3 O at 1.89 Å, 2 F at 1.94–2.13 Å
O ×1 at 0.8723 0.0096 0.2487; neighbours 3 Mn at 1.85–2.24 Å, 1 Mg at 2.17 Å
O ×1 at 0.8381 0.2928 0.9468; neighbours 3 Mn at 1.89–2.17 Å, 1 Mg at 2.06 Å
O ×1 at 0.5675 0.4498 0.2438; neighbours 3 Mn at 1.91–2.24 Å, 1 Mg at 2.01 Å
O ×1 at 0.6126 0.1398 0.5616; neighbours 3 Mn at 1.79–2.08 Å
O ×1 at 0.4288 0.8662 0.4373; neighbours 3 Mn at 1.82–2.01 Å
O ×1 at 0.4617 0.5519 0.7541; neighbours 3 Mn at 1.85–2.14 Å
O ×1 at 0.1174 0.6479 0.0861; neighbours 3 Mn at 1.90–2.22 Å, 1 Mg at 2.06 Å
F ×1 at 0.9358 0.6503 0.5843; neighbours 3 Mn at 2.06–2.16 Å
F ×1 at 0.6297 0.8473 0.9046; neighbours 3 Mn at 1.97–2.34 Å
F ×1 at 0.3536 0.1613 0.1213; neighbours 1 Mg at 1.99 Å, 2 Mn at 2.00–2.27 Å
F ×1 at 0.1205 0.3148 0.4053; neighbours 1 Mg at 2.00 Å, 3 Mn at 2.06–2.35 Å
F ×1 at 0.1077 0.9900 0.7644; neighbours 3 Mn at 1.94–2.20 Å
Volume 219.3 Å³ per formula unit, formation energy -1048 kcal/mol

---

### MgMn6O10F2
Space group Pm (No. 6), 19 atoms in the conventional cell
Cell: a = 4.967 Å, b = 8.436 Å, c = 5.081 Å, β = 101.34 °
Mg ×1 at 0.5212 0.0000 0.0540; neighbours 4 O at 1.93–2.17 Å, 2 F at 2.00 Å
Mn ×2 at 0.0157 0.6577 0.9930; neighbours 5 O at 1.79–2.00 Å, 1 F at 2.07 Å, 1 Mn at 2.66 Å
Mn ×1 at 0.0149 0.0000 0.9617; neighbours 4 O at 1.83–2.09 Å, 2 F at 2.02 Å
Mn ×2 at 0.4494 0.8243 0.5461; neighbours 5 O at 1.87–2.13 Å
Mn ×1 at 0.5494 0.5000 0.4632; neighbours 5 O at 1.90–2.38 Å
O ×1 at 0.1777 0.5000 0.8478; neighbours 2 Mn at 1.79 Å
O ×2 at 0.2108 0.1630 0.8519; neighbours 3 Mn at 1.83–2.13 Å, 1 Mg at 2.17 Å
O ×2 at 0.3061 0.6640 0.3053; neighbours 3 Mn at 1.87–1.92 Å
O ×1 at 0.2982 0.0000 0.3257; neighbours 3 Mn at 1.92–2.09 Å, 1 Mg at 1.93 Å
O ×2 at 0.7172 0.6685 0.6861; neighbours 3 Mn at 1.90–1.93 Å
O ×1 at 0.6559 0.0000 0.7173; neighbours 3 Mn at 1.91–1.96 Å, 1 Mg at 1.96 Å
O ×1 at 0.8419 0.5000 0.1443; neighbours 3 Mn at 1.84–2.38 Å
F ×2 at 0.8198 0.1603 0.1522; neighbours 1 Mg at 2.00 Å, 2 Mn at 2.02–2.07 Å
Volume 208.8 Å³ per formula unit, formation energy -904 kcal/mol